## Crystal structures (computed, from a machine-learned potential, ±0.05 eV/atom)

Mg14TiW
Space group P-6m2 (No. 187), 16 atoms in the conventional cell
Cell: a = 6.253 Å, c = 9.917 Å
Mg ×3 at 0.6732 0.8366 0.0000
Mg ×3 at 0.6654 0.8327 0.5000
Mg ×6 at 0.8253 0.1747 0.2566
Mg ×2 at 0.3333 0.6667 0.2434
Ti ×1 at 0.6667 0.3333 0.0000
W ×1 at 0.6667 0.3333 0.5000
Volume 335.8 Å³ per formula unit, formation energy 0.206 eV/atom

---

Ho2P4O13
Space group P2_1/c (No. 14), 76 atoms in the conventional cell
Cell: a = 8.946 Å, b = 9.509 Å, c = 13.908 Å, β = 107.54 °
Ho ×4 at 0.7861 0.9936 0.5011
Ho ×4 at 0.7105 0.9950 0.0115
P ×4 at 0.5221 0.7245 0.0913
P ×4 at 0.5907 0.7622 0.3112
P ×4 at 0.7453 0.2762 0.1938
P ×4 at 0.9598 0.2797 0.4115
O ×4 at 0.5877 0.3135 0.2195
O ×4 at 0.6403 0.1687 0.4241
O ×4 at 0.5190 0.8806 0.0640
O ×4 at 0.6148 0.6348 0.3755
O ×4 at 0.6154 0.7163 0.2085
O ×4 at 0.6149 0.6396 0.0390
O ×4 at 0.6932 0.8854 0.3517
O ×4 at 0.8683 0.3836 0.4516
O ×4 at 0.7246 0.1444 0.1341
O ×4 at 0.7975 0.4026 0.1493
O ×4 at 0.8638 0.2403 0.2987
O ×4 at 0.8828 0.8340 0.0893
O ×4 at 0.9795 0.1349 0.4641
Volume 282.0 Å³ per formula unit, formation energy -2.990 eV/atom

## Crystal structure (±0.7 kcal/mol per atom)

### K4Ga8P8O32F
Space group P2/c (No. 13), 106 atoms in the conventional cell
Cell: a = 12.708 Å, b = 8.859 Å, c = 18.352 Å, β = 133.78 °
K ×4 at 0.5912 0.7262 0.0834
K ×4 at 0.9363 0.2239 0.5032
Ga ×4 at 0.5497 0.5849 0.8521
Ga ×4 at 0.3699 0.0953 0.7065
Ga ×4 at 0.9137 0.5940 0.7973
Ga ×4 at 0.8012 0.0754 0.1053
P ×4 at 0.7325 0.4287 0.8302
P ×4 at 0.5664 0.9214 0.9022
P ×4 at 0.7575 0.5744 0.5753
P ×4 at 0.1100 0.0620 0.1863
O ×4 at 0.7261 0.5525 0.8860
O ×4 at 0.4436 0.0366 0.8429
O ×4 at 0.7423 0.2740 0.8703
O ×4 at 0.5006 0.7624 0.8746
O ×4 at 0.5967 0.4359 0.7152
O ×4 at 0.6700 0.9364 0.8865
O ×4 at 0.8694 0.4544 0.8500
O ×4 at 0.6569 0.9395 0.0162
O ×4 at 0.7875 0.5162 0.6678
O ×4 at 0.9418 0.0424 0.1044
O ×4 at 0.7117 0.7417 0.5564
O ×4 at 0.1463 0.2292 0.1899
O ×4 at 0.6293 0.4862 0.4842
O ×4 at 0.1708 0.9687 0.1541
O ×4 at 0.8931 0.5504 0.5939
O ×4 at 0.1629 0.0074 0.2862
F ×2 at 0.0000 0.7237 0.7500
Volume 745.8 Å³ per formula unit, formation energy -2977 kcal/mol